Crystal structure (calculated, from a machine-learned potential, ±5 kJ/mol per atom)

CsMg14Si
Space group P-6m2 (No. 187), 16 atoms in the conventional cell
Cell: a = 6.463 Å, c = 10.769 Å
Cs ×1 at 0.6667 0.3333 0.5000; neighbours 18 Mg at 3.23–4.55 Å
Mg ×3 at 0.6530 0.8265 0.0000; neighbours 10 Mg at 3.05–3.36 Å
Mg ×3 at 0.6748 0.8374 0.5000; neighbours 6 Mg at 3.15–3.31 Å, 2 Cs at 3.23 Å
Mg ×6 at 0.8332 0.1668 0.2206; neighbours 1 Si at 3.02 Å, 8 Mg at 3.05–3.26 Å, 1 Cs at 3.54 Å
Mg ×2 at 0.3333 0.6667 0.2583; neighbours 12 Mg at 3.23–3.31 Å, 3 Cs at 4.55 Å
Si ×1 at 0.6667 0.3333 0.0000; neighbours 6 Mg at 3.02 Å
Volume 389.5 Å³ per formula unit, formation energy 309 kJ/mol